Relaxed crystal structures (calculated, ±1.2 kcal/mol per atom)

### SnH7C3NO5F
Space group P1 (No. 1), 36 atoms in the conventional cell
Cell: a = 5.959 Å, b = 7.618 Å, c = 8.043 Å, α = 100.94 °, β = 94.59 °, γ = 104.70 °
Sn ×1 at 0.7927 0.5189 0.8279
Sn ×1 at 0.2197 0.4789 0.1766
H ×1 at 0.7764 0.8599 0.1810
H ×1 at 0.2354 0.1382 0.8106
H ×1 at 0.6335 0.8848 0.3548
H ×1 at 0.3714 0.1070 0.6371
H ×1 at 0.7907 0.0722 0.2950
H ×1 at 0.2139 0.9235 0.7021
H ×1 at 0.8076 0.1033 0.9318
H ×1 at 0.2095 0.8573 0.0601
H ×1 at 0.5566 0.0116 0.9607
H ×1 at 0.2672 0.0643 0.0818
H ×1 at 0.9641 0.7891 0.4287
H ×1 at 0.0360 0.2046 0.5665
H ×1 at 0.1422 0.9699 0.3481
H ×1 at 0.8614 0.0230 0.6482
C ×1 at 0.5169 0.6967 0.6138
C ×1 at 0.5001 0.3004 0.3867
C ×1 at 0.3526 0.6364 0.7446
C ×1 at 0.6676 0.3669 0.2596
C ×1 at 0.9894 0.9310 0.4123
C ×1 at 0.0130 0.0629 0.5829
N ×1 at 0.7816 0.9371 0.3022
N ×1 at 0.2231 0.0577 0.6907
O ×1 at 0.7128 0.6580 0.6277
O ×1 at 0.3029 0.3380 0.3720
O ×1 at 0.4485 0.7714 0.5041
O ×1 at 0.5642 0.2191 0.4918
O ×1 at 0.1703 0.6877 0.7474
O ×1 at 0.8528 0.3186 0.2598
O ×1 at 0.4159 0.5368 0.8382
O ×1 at 0.6023 0.4647 0.1659
O ×1 at 0.6490 0.0535 0.8742
O ×1 at 0.3389 0.9676 0.1030
F ×1 at 0.8771 0.7666 0.0002
F ×1 at 0.1426 0.2224 0.0119
Volume 171.8 Å³ per formula unit, formation energy -409 kcal/mol

### SnH24C6N2O2F6
Space group C2/m (No. 12), 82 atoms in the conventional cell
Cell: a = 14.601 Å, b = 7.287 Å, c = 7.827 Å, β = 118.97 °
Sn ×2 at 0.0000 0.0000 0.5000
H ×4 at 0.6992 0.0000 0.8019
H ×8 at 0.5382 0.8936 0.7421
H ×8 at 0.7757 0.7130 0.8115
H ×8 at 0.8911 0.8265 0.8413
H ×8 at 0.8549 0.8406 0.0287
H ×8 at 0.6754 0.8779 0.5058
H ×4 at 0.7888 0.0000 0.5374
C ×8 at 0.8262 0.8320 0.8725
C ×4 at 0.7232 0.0000 0.5664
N ×4 at 0.7643 0.0000 0.7807
O ×4 at 0.5819 0.0000 0.8038
F ×8 at 0.9689 0.8098 0.6427
F ×4 at 0.8536 0.0000 0.2973
Volume 364.3 Å³ per formula unit, formation energy -768 kcal/mol